## Crystal structures (calculated, ±3 kJ/mol per atom)

ZnFeO2
Space group P-1 (No. 2), 16 atoms in the conventional cell
Cell: a = 3.172 Å, b = 8.044 Å, c = 8.232 Å, α = 89.56 °, β = 78.92 °, γ = 83.68 °
Zn ×2 at 0.6205 0.9307 0.7605; neighbours 4 O at 1.94–2.04 Å
Zn ×2 at 0.9983 0.2681 0.6127; neighbours 4 O at 1.90–2.02 Å
Fe ×2 at 0.8309 0.7555 0.0687; neighbours 4 O at 1.95–2.11 Å
Fe ×2 at 0.3437 0.6114 0.7254; neighbours 4 O at 1.91–2.09 Å
O ×2 at 0.6011 0.2439 0.0726; neighbours 3 Fe at 1.95–2.08 Å, 1 Zn at 2.04 Å
O ×2 at 0.5803 0.6274 0.2749; neighbours 2 Fe at 1.91–2.05 Å, 2 Zn at 1.99–2.02 Å
O ×2 at 0.9175 0.9286 0.2473; neighbours 3 Zn at 1.94–1.98 Å, 1 Fe at 2.11 Å
O ×2 at 0.8880 0.7275 0.6225; neighbours 2 Zn at 1.90–2.01 Å, 2 Fe at 1.96–2.09 Å
Volume 51.2 Å³ per formula unit, formation energy −573 kJ/mol

ZnFe2O5
Space group P-1 (No. 2), 16 atoms in the conventional cell
Cell: a = 3.088 Å, b = 4.913 Å, c = 11.335 Å, α = 89.69 °, β = 88.82 °, γ = 86.80 °
Zn ×2 at 0.8067 0.1005 0.2653; neighbours 6 O at 2.00–2.34 Å
Fe ×2 at 0.3048 0.6055 0.1041; neighbours 6 O at 1.80–2.37 Å
Fe ×2 at 0.7546 0.4331 0.6050; neighbours 5 O at 1.72–1.98 Å
O ×2 at 0.7233 0.6019 0.7498; neighbours 2 Fe at 1.84–1.94 Å, 2 Zn at 2.12–2.14 Å
O ×2 at 0.7178 0.3388 0.0560; neighbours 3 Fe at 1.84–2.37 Å
O ×2 at 0.7795 0.3547 0.4400; neighbours 3 Fe at 1.88–1.98 Å, 1 Zn at 2.34 Å
O ×2 at 0.3257 0.8934 0.3478; neighbours 1 Fe at 1.72 Å, 2 Zn at 2.05–2.08 Å
O ×2 at 0.1751 0.1850 0.8597; neighbours 2 Fe at 1.80–2.01 Å, 1 Zn at 2.00 Å
Volume 85.8 Å³ per formula unit, formation energy −1002 kJ/mol

ZnFeO2
Space group P-1 (No. 2), 16 atoms in the conventional cell
Cell: a = 3.167 Å, b = 8.094 Å, c = 8.134 Å, α = 88.20 °, β = 79.81 °, γ = 86.15 °
Zn ×2 at 0.8030 0.7609 0.5687; neighbours 4 O at 1.94–2.04 Å
Zn ×2 at 0.3868 0.6116 0.2312; neighbours 4 O at 1.90–2.02 Å
Fe ×2 at 0.3597 0.0695 0.7434; neighbours 4 O at 1.95–2.10 Å
Fe ×2 at 0.0479 0.7263 0.8889; neighbours 4 O at 1.91–2.08 Å
O ×2 at 0.1148 0.0721 0.2584; neighbours 3 Fe at 1.95–2.08 Å, 1 Zn at 2.04 Å
O ×2 at 0.0811 0.2745 0.8728; neighbours 2 Fe at 1.91–2.06 Å, 2 Zn at 1.99–2.02 Å
O ×2 at 0.6330 0.2494 0.5720; neighbours 3 Zn at 1.94–1.97 Å, 1 Fe at 2.10 Å
O ×2 at 0.5930 0.6235 0.7734; neighbours 2 Zn at 1.90–2.01 Å, 2 Fe at 1.96–2.08 Å
Volume 51.2 Å³ per formula unit, formation energy −572 kJ/mol

Zn2Fe3O8
Space group P6_3mc (No. 186), 26 atoms in the conventional cell
Cell: a = 5.700 Å, c = 9.233 Å
Zn ×2 at 0.3333 0.6667 0.5291; neighbours 6 O at 2.04–2.13 Å
Zn ×2 at 0.3333 0.6667 0.9228; neighbours 4 O at 1.91–1.98 Å
Fe ×6 at 0.8363 0.1637 0.7450; neighbours 6 O at 1.84–1.95 Å
O ×6 at 0.1574 0.3147 0.6441; neighbours 2 Fe at 1.84 Å, 1 Zn at 2.04 Å
O ×6 at 0.4814 0.9628 0.3618; neighbours 2 Fe at 1.91 Å, 2 Zn at 1.91–2.13 Å
O ×2 at 0.0000 0.0000 0.8516; neighbours 3 Fe at 1.89 Å
O ×2 at 0.6667 0.3333 0.6374; neighbours 3 Fe at 1.95 Å, 1 Zn at 1.98 Å
Volume 129.9 Å³ per formula unit, formation energy −1788 kJ/mol

Zn2Fe9O13
Space group P1 (No. 1), 24 atoms in the conventional cell
Cell: a = 2.901 Å, b = 5.126 Å, c = 16.873 Å, α = 97.85 °, β = 90.81 °, γ = 105.07 °
Zn ×1 at 0.0496 0.1848 0.7794; neighbours 5 O at 2.01–2.19 Å
Zn ×1 at 0.9561 0.8175 0.2221; neighbours 5 O at 2.03–2.23 Å
Fe ×1 at 0.9979 0.5004 0.4997; neighbours 6 O at 2.02–2.04 Å
Fe ×1 at 0.6217 0.2444 0.9570; neighbours 6 O at 1.96–2.08 Å
Fe ×1 at 0.3826 0.7518 0.0431; neighbours 6 O at 2.00–2.17 Å
Fe ×1 at 0.2910 0.0743 0.5848; neighbours 6 O at 1.99–2.20 Å
Fe ×1 at 0.7046 0.9263 0.4152; neighbours 6 O at 1.99–2.19 Å
Fe ×1 at 0.8607 0.7274 0.8725; neighbours 6 O at 1.99–2.34 Å
Fe ×1 at 0.1474 0.2732 0.1276; neighbours 6 O at 1.97–2.40 Å
Fe ×1 at 0.5667 0.6288 0.6764; neighbours 5 O at 1.91–2.06 Å
Fe ×1 at 0.4297 0.3721 0.3236; neighbours 5 O at 1.94–2.07 Å
O ×1 at 0.0083 0.0061 0.9967; neighbours 6 Fe at 2.03–2.40 Å
O ×1 at 0.6553 0.4750 0.7703; neighbours 2 Fe at 1.91–1.99 Å, 2 Zn at 2.01–2.12 Å
O ×1 at 0.3369 0.5276 0.2281; neighbours 2 Fe at 1.94–1.97 Å, 2 Zn at 2.03–2.08 Å
O ×1 at 0.2487 0.5089 0.9318; neighbours 5 Fe at 2.02–2.17 Å
O ×1 at 0.7431 0.4669 0.0717; neighbours 5 Fe at 2.02–2.15 Å
O ×1 at 0.5122 0.0196 0.8510; neighbours 3 Fe at 1.96–2.15 Å, 2 Zn at 2.06–2.19 Å
O ×1 at 0.4996 0.9941 0.1490; neighbours 3 Fe at 2.00–2.11 Å, 2 Zn at 2.11–2.23 Å
O ×1 at 0.1777 0.9150 0.6862; neighbours 3 Fe at 1.97–2.06 Å, 1 Zn at 2.05 Å
O ×1 at 0.8174 0.0830 0.3136; neighbours 3 Fe at 1.98–2.07 Å, 1 Zn at 2.03 Å
O ×1 at 0.9602 0.3980 0.6126; neighbours 5 Fe at 2.04–2.20 Å
O ×1 at 0.0369 0.6045 0.3875; neighbours 5 Fe at 2.03–2.19 Å
O ×1 at 0.6369 0.7843 0.5289; neighbours 5 Fe at 2.02–2.19 Å
O ×1 at 0.3586 0.2160 0.4713; neighbours 5 Fe at 2.02–2.19 Å
Volume 239.7 Å³ per formula unit, formation energy −3611 kJ/mol

ZnFe4O8
Space group R-3m (No. 166), 39 atoms in the conventional cell
Cell: a = 5.702 Å, c = 14.747 Å
Zn ×3 at 0.3333 0.6667 0.1667; neighbours 6 O at 2.12 Å
Fe ×9 at 0.5000 0.0000 0.0000; neighbours 6 O at 1.90 Å
Fe ×3 at 0.6667 0.3333 0.3333; neighbours 6 O at 2.01 Å
O ×18 at 0.1753 0.3506 0.0697; neighbours 3 Fe at 1.91–2.01 Å, 1 Zn at 2.12 Å
O ×6 at 0.6667 0.3333 0.0645; neighbours 3 Fe at 1.90 Å
Volume 138.4 Å³ per formula unit, formation energy −1736 kJ/mol

Zn3Fe2O7
Space group Cmc2_1 (No. 36), 48 atoms in the conventional cell
Cell: a = 17.626 Å, b = 5.229 Å, c = 5.103 Å
Zn ×4 at 0.5000 0.7356 0.7220; neighbours 4 O at 2.01–2.07 Å
Zn ×8 at 0.8036 0.2787 0.7981; neighbours 5 O at 1.98–2.32 Å
Fe ×8 at 0.6029 0.2500 0.7528; neighbours 6 O at 1.82–2.08 Å
O ×8 at 0.7964 0.6460 0.6877; neighbours 1 Fe at 1.89 Å, 3 Zn at 1.98–2.03 Å
O ×8 at 0.8698 0.9162 0.0512; neighbours 2 Fe at 1.82–2.08 Å, 1 Zn at 2.00 Å
O ×8 at 0.9221 0.4104 0.9453; neighbours 2 Fe at 1.83–2.08 Å, 2 Zn at 2.01–2.32 Å
O ×4 at 0.0000 0.8574 0.8277; neighbours 2 Fe at 1.94 Å, 2 Zn at 2.05–2.07 Å
Volume 117.6 Å³ per formula unit, formation energy −1736 kJ/mol

ZnFe2O5
Space group Cmc2_1 (No. 36), 32 atoms in the conventional cell
Cell: a = 3.687 Å, b = 9.627 Å, c = 9.814 Å
Zn ×4 at 0.5000 0.3054 0.7466; neighbours 6 O at 1.96–2.33 Å
Fe ×4 at 0.0000 0.1350 0.5592; neighbours 6 O at 1.73–1.95 Å
Fe ×4 at 0.5000 0.3608 0.4321; neighbours 6 O at 1.90–2.12 Å
O ×4 at 0.5000 0.2841 0.2418; neighbours 2 Fe at 1.95–2.01 Å, 2 Zn at 2.04 Å
O ×4 at 0.0000 0.3193 0.0567; neighbours 3 Fe at 1.90–2.12 Å, 1 Zn at 2.22 Å
O ×4 at 0.5000 0.1915 0.9566; neighbours 3 Fe at 1.93–1.95 Å, 1 Zn at 2.33 Å
O ×4 at 0.5000 0.4651 0.6157; neighbours 2 Fe at 1.73–2.06 Å, 1 Zn at 2.00 Å
O ×4 at 0.0000 0.0541 0.3913; neighbours 2 Fe at 1.82–1.90 Å, 1 Zn at 1.96 Å
Volume 87.1 Å³ per formula unit, formation energy −1040 kJ/mol


## Crystal structures (±0.03 eV/atom)

ZnFe2O4
Space group P1 (No. 1), 77 atoms in the conventional cell
Cell: a = 5.841 Å, b = 5.962 Å, c = 29.112 Å, α = 87.77 °, β = 87.42 °, γ = 61.81 °
Zn: neighbours 3 to 6 O at 1.84–2.34 Å
Fe: neighbours 4 to 6 O at 1.80–2.20 Å
O: neighbours 1 to 4 Fe at 1.80–2.20 Å, 0 to 3 Zn at 1.84–2.34 Å
Volume 81.1 Å³ per formula unit, formation energy -1.602 eV/atom

---

Zn2Fe3O8
Space group C2/m (No. 12), 26 atoms in the conventional cell
Cell: a = 9.718 Å, b = 5.650 Å, c = 4.841 Å, β = 102.94 °
Zn ×4 at 0.2100 0.5000 0.6076; neighbours 5 O at 1.95–2.12 Å
Fe ×2 at 0.5000 0.5000 0.5000; neighbours 6 O at 1.87–1.89 Å
Fe ×4 at 0.0000 0.7445 0.0000; neighbours 6 O at 1.84–1.92 Å
O ×4 at 0.8942 0.5000 0.0923; neighbours 2 Fe at 1.84 Å, 1 Zn at 1.95 Å
O ×4 at 0.3987 0.5000 0.1234; neighbours 3 Fe at 1.87–1.92 Å
O ×8 at 0.1137 0.2263 0.3687; neighbours 2 Fe at 1.88 Å, 2 Zn at 2.03–2.12 Å
Volume 129.5 Å³ per formula unit, formation energy -1.421 eV/atom